## Crystal structure (calculated, ±1.2 kcal/mol per atom)

TmLuIr2
Space group Fm-3m (No. 225), 16 atoms in the conventional cell
Cell: a = 6.673 Å
Tm ×4 at 0.0000 0.0000 0.0000; neighbours 8 Ir at 2.89 Å, 6 Lu at 3.34 Å, 12 Tm at 4.72 Å
Lu ×4 at 0.0000 0.5000 0.0000; neighbours 8 Ir at 2.89 Å, 6 Tm at 3.34 Å
Ir ×8 at 0.7500 0.7500 0.2500; neighbours 4 Tm at 2.89 Å, 4 Lu at 2.89 Å, 6 Ir at 3.34 Å
Volume 74.3 Å³ per formula unit, formation energy -83 kcal/mol